Crystal structures (computed, from a machine-learned potential, ±0.03 eV/atom)

Mn3O4F2
Space group Pnnm (No. 58), 18 atoms in the conventional cell
Cell: a = 4.564 Å, b = 13.709 Å, c = 2.956 Å
Mn ×4 at 0.9216 0.6741 0.5000; neighbours 4 O at 1.85–1.92 Å, 2 F at 2.01 Å
Mn ×2 at 0.0000 0.0000 0.5000; neighbours 4 O at 1.91 Å, 2 F at 2.20 Å
O ×4 at 0.1712 0.9324 0.0000; neighbours 3 Mn at 1.85–1.91 Å
O ×4 at 0.2644 0.2674 0.0000; neighbours 3 Mn at 1.88–1.92 Å
F ×4 at 0.1422 0.6078 0.0000; neighbours 3 Mn at 2.01–2.20 Å
Volume 92.5 Å³ per formula unit, formation energy -2.143 eV/atom

---

MnOF
Space group P1 (No. 1), 18 atoms in the conventional cell
Cell: a = 3.025 Å, b = 4.662 Å, c = 13.948 Å, α = 84.22 °, β = 89.12 °, γ = 87.79 °
Mn ×1 at 0.9687 0.9377 0.9962; neighbours 3 O at 1.84–2.04 Å, 3 F at 1.92–2.18 Å
Mn ×1 at 0.0085 0.9918 0.3332; neighbours 2 O at 1.85 Å, 4 F at 1.93–2.10 Å
Mn ×1 at 0.0238 0.0389 0.6687; neighbours 2 O at 1.85 Å, 4 F at 1.96–2.08 Å
Mn ×1 at 0.4990 0.4659 0.1649; neighbours 4 O at 1.92 Å, 2 F at 2.19–2.24 Å
Mn ×1 at 0.5181 0.5166 0.5013; neighbours 4 O at 1.92–1.95 Å, 2 F at 2.21–2.24 Å
Mn ×1 at 0.4802 0.5484 0.8319; neighbours 3 O at 1.83–2.04 Å, 3 F at 1.99–2.20 Å
O ×1 at 0.4412 0.7799 0.9324; neighbours 3 Mn at 1.84–2.04 Å
O ×1 at 0.9946 0.6570 0.1008; neighbours 3 Mn at 1.86–1.93 Å
O ×1 at 0.0178 0.7329 0.7655; neighbours 3 Mn at 1.83–2.04 Å
O ×1 at 0.0140 0.7026 0.4358; neighbours 3 Mn at 1.86–1.93 Å
O ×1 at 0.0038 0.2800 0.2316; neighbours 3 Mn at 1.85–1.94 Å
O ×1 at 0.0207 0.3360 0.5704; neighbours 3 Mn at 1.85–1.95 Å
F ×1 at 0.4902 0.7931 0.2717; neighbours 3 Mn at 1.93–2.24 Å
F ×1 at 0.5262 0.8530 0.6050; neighbours 3 Mn at 1.96–2.24 Å
F ×1 at 0.9425 0.2879 0.8978; neighbours 3 Mn at 1.99–2.20 Å
F ×1 at 0.5096 0.1491 0.0590; neighbours 3 Mn at 1.92–2.19 Å
F ×1 at 0.5282 0.1894 0.3969; neighbours 3 Mn at 1.94–2.21 Å
F ×1 at 0.5131 0.2398 0.7371; neighbours 3 Mn at 2.05–2.08 Å
Volume 32.6 Å³ per formula unit, formation energy -2.339 eV/atom

---

Mn2OF3
Space group Amm2 (No. 38), 60 atoms in the conventional cell
Cell: a = 15.295 Å, b = 6.881 Å, c = 6.720 Å
Mn ×4 at 0.2000 0.5000 0.4575; neighbours 1 O at 2.03 Å, 5 F at 2.11–2.14 Å
Mn ×2 at 0.0000 0.5000 0.5301; neighbours 1 O at 2.04 Å, 5 F at 2.11–2.14 Å
Mn ×4 at 0.3997 0.5000 0.5355; neighbours 1 O at 2.04 Å, 5 F at 2.06–2.18 Å
Mn ×4 at 0.3009 0.5000 0.9941; neighbours 2 O at 1.87 Å, 4 F at 2.00–2.16 Å
Mn ×4 at 0.8998 0.5000 0.9939; neighbours 2 O at 1.88 Å, 4 F at 2.01–2.12 Å
Mn ×2 at 0.5000 0.5000 0.0090; neighbours 2 O at 1.88 Å, 4 F at 1.98–2.08 Å
O ×2 at 0.0000 0.5000 0.8330; neighbours 3 Mn at 1.88–2.04 Å
O ×4 at 0.4023 0.5000 0.8386; neighbours 3 Mn at 1.87–2.04 Å
O ×4 at 0.7995 0.5000 0.1548; neighbours 3 Mn at 1.88–2.03 Å
F ×8 at 0.6994 0.7909 0.9928; neighbours 3 Mn at 2.00–2.12 Å
F ×8 at 0.8998 0.7915 0.9939; neighbours 3 Mn at 2.01–2.11 Å
F ×4 at 0.5000 0.8014 0.0235; neighbours 3 Mn at 2.06–2.08 Å
F ×4 at 0.7992 0.5000 0.7757; neighbours 3 Mn at 2.12–2.14 Å
F ×2 at 0.0000 0.5000 0.2114; neighbours 3 Mn at 2.12–2.14 Å
F ×4 at 0.4054 0.5000 0.2110; neighbours 3 Mn at 1.98–2.18 Å
Volume 70.7 Å³ per formula unit, formation energy -2.625 eV/atom